Crystal structure (computed, machine-learned potential, ±0.03 eV/atom)

### TlBiTeSe
Space group P4mm (No. 99), 4 atoms in the conventional cell
Cell: a = 4.450 Å, c = 6.604 Å
Tl ×1 at 0.5000 0.5000 0.0095; neighbours 4 Se at 3.15 Å, 2 Te at 3.28–3.33 Å
Bi ×1 at 0.0000 0.0000 0.4366; neighbours 1 Se at 2.61 Å, 4 Te at 3.19 Å
Te ×1 at 0.5000 0.5000 0.5130; neighbours 4 Bi at 3.19 Å, 2 Tl at 3.28–3.33 Å
Se ×1 at 0.0000 0.0000 0.0409; neighbours 1 Bi at 2.61 Å, 4 Tl at 3.15 Å
Volume 130.8 Å³ per formula unit, formation energy -0.231 eV/atom